Polymorphs of CsSrI3 (calculated, machine-learned potential, ±3 kJ/mol)

1) Cm, 255.6 Å³ per formula unit, energy above the lowest 28.2 kJ/mol
   Cs: 10 I at 4.06–4.83 Å
   Sr: 6 I at 3.16–3.20 Å
   I: 2 Sr at 3.17–3.18 Å, 3 Cs at 4.06–4.74 Å
   I: 2 Sr at 3.16–3.20 Å, 4 Cs at 4.21–4.83 Å

2) Cmcm, 229.3 Å³ per formula unit, energy above the lowest 0.0 kJ/mol
   Cs: 9 I at 3.80–4.87 Å
   Sr: 6 I at 3.21–3.27 Å
   I: 2 Sr at 3.27 Å, 3 Cs at 3.88–4.03 Å
   I: 2 Sr at 3.21 Å, 3 Cs at 3.80–4.87 Å

* * *

Lowest-energy products of mixtures of solids, 0 K

2 CsI + TcI4 ⟶ Cs2TcI6
Formation energies (kcal/mol): CsI -83; TcI4 -14; Cs2TcI6 -196.
ΔE = 1×(-196) − 2×(-83) − 1×(-14) = -16 ± 1.5 kcal/mol

HgSe + As2Se3: no products of lower energy found

Rb2S + Os: no products of lower energy found

MnS + CaS: no products of lower energy found

3 NiO + 2 La ⟶ 3 Ni + La2O3
Formation energies (kcal/mol): NiO -56.7; La 0.0; Ni 0.0; La2O3 -428.3.
ΔE = 3×(0.0) + 1×(-428.3) − 3×(-56.7) − 2×(0.0) ≈ -258 ± 4 kcal/mol

22 GeTe + 11 Ce ⟶ 22 Ge + Ce10Te19 + CeTe3
Formation energies (kcal/mol): GeTe -3.04; Ce 0.00; Ge 0.00; Ce10Te19 -1068.89; CeTe3 -110.63.
ΔE = 22×(0.00) + 1×(-1068.89) + 1×(-110.63) − 22×(-3.04) − 11×(0.00) ≈ -1113 ± 40 kcal/mol

* * *

Cs2LYI6, L = Li, Na, K and Rb, space group Fm-3m (No. 225) (±0.03 eV/atom)

compound: Cs2LiYI6, Cs2NaYI6, Cs2KYI6, Cs2RbYI6
a (Å): 11.793, 12.058, 12.451, 12.679
L–I distance (Å): 2.92, 3.05, 3.25, 3.36
energy of formation (eV/atom): -1.684, -1.692, -1.703, -1.688